Crystal structures (computed, machine-learned potential, ±5 kJ/mol per atom)

Cs2HgGaCl6
Space group Fm-3m (No. 225), 40 atoms in the conventional cell
Cell: a = 10.356 Å
Cs ×8; neighbours 12 Cl at 3.67 Å
Ga ×4; neighbours 6 Cl at 2.39 Å
Hg ×4; neighbours 6 Cl at 2.79 Å
Cl ×24; neighbours 1 Ga at 2.39 Å, 1 Hg at 2.79 Å, 4 Cs at 3.67 Å
Volume 277.7 Å³ per formula unit, formation energy -1514 kJ/mol
Same arrangement of atoms: Sr2DyReO6, Rb2NaAuF6, Cs2AgPrI6, Cs2KSbF6

GaN
Space group P1 (No. 1), 100 atoms in the conventional cell
Cell: a = 10.059 Å, b = 12.050 Å, c = 13.793 Å, α = 85.19 °, β = 71.89 °, γ = 86.87 °
Ga: neighbours 0 to 4 N at 1.81–2.27 Å, 0 to 2 Ga at 2.34–2.46 Å
N: neighbours 0 to 4 Ga at 1.81–2.27 Å, 0 to 2 N at 1.10–1.48 Å
Volume 31.7 Å³ per formula unit, formation energy 27 kJ/mol

Crystal structure (±0.05 eV per atom)

K3AuSn4
Space group Pmmn (No. 59), 16 atoms in the conventional cell
Cell: a = 6.862 Å, b = 12.423 Å, c = 6.489 Å
K ×2; neighbours 2 Au at 3.53 Å, 8 Sn at 3.62–4.04 Å, 8 K at 3.95–4.99 Å
K ×4; neighbours 1 Au at 3.31 Å, 8 Sn at 3.61–3.89 Å, 6 K at 3.95–4.99 Å
Sn ×4; neighbours 1 Au at 2.76 Å, 3 Sn at 2.92–3.10 Å, 6 K at 3.61–4.04 Å
Sn ×4; neighbours 1 Au at 2.78 Å, 3 Sn at 2.92–3.13 Å, 6 K at 3.62–3.86 Å
Au ×2; neighbours 4 Sn at 2.76 Å, 4 K at 3.31–3.53 Å
Volume 276.6 Å³ per formula unit, formation energy −2.58 eV per formula unit